## Relaxed crystal structure (computed, ±0.05 eV per atom)

### NdEr3Fe34
Space group P-6m2 (No. 187), 38 atoms in the conventional cell
Cell: a = 8.478 Å, c = 8.277 Å
Nd ×1 at 0.6667 0.3333 0.0000; neighbours 20 Fe at 2.96–3.22 Å
Er ×1 at 0.0000 0.0000 0.5000; neighbours 20 Fe at 2.95–3.19 Å
Er ×1 at 0.3333 0.6667 0.5000; neighbours 18 Fe at 2.97–3.27 Å, 2 Er at 4.14 Å
Er ×1 at 0.3333 0.6667 0.0000; neighbours 18 Fe at 2.98–3.30 Å, 2 Er at 4.14 Å
Fe ×6 at 0.4980 0.5020 0.7657; neighbours 9 Fe at 2.44–2.68 Å, 2 Er at 3.10–3.27 Å, 1 Nd at 3.15 Å
Fe ×6 at 0.1674 0.8326 0.7319; neighbours 9 Fe at 2.44–2.66 Å, 3 Er at 3.10–3.30 Å
Fe ×6 at 0.6622 0.0359 0.5000; neighbours 11 Fe at 2.44–3.47 Å, 2 Er at 2.97–3.03 Å
Fe ×6 at 0.0055 0.2959 0.0000; neighbours 11 Fe at 2.42–3.51 Å, 1 Er at 2.98 Å, 1 Nd at 3.04 Å
Fe ×2 at 0.6667 0.3333 0.6427; neighbours 13 Fe at 2.36–2.77 Å, 1 Nd at 2.96 Å
Fe ×2 at 0.0000 0.0000 0.8560; neighbours 13 Fe at 2.38–2.76 Å, 1 Er at 2.95 Å
Fe ×6 at 0.8341 0.1659 0.7488; neighbours 10 Fe at 2.44–2.61 Å, 1 Er at 3.19 Å, 1 Nd at 3.22 Å
Volume 515.2 Å³ per formula unit, formation energy 0.53 eV per formula unit